## Polymorphs of Rb3HoO3 (calculated, machine-learned potential, ±7 meV/atom)

A) C2/m, 163.7 Å³ per formula unit, relative energy 13 meV/atom; a = 7.651 Å, b = 12.153 Å, c = 7.124 Å, β = 98.7 °
   Rb (0.139, 0.500, 0.361): 5 O at 2.63–3.12 Å
   Rb (0.000, 0.202, 0.500): 6 O at 2.78–3.45 Å
   Rb (0.000, 0.742, 0.000): 6 O at 2.84–3.46 Å
   Ho (0.318, 0.500, 0.853): 4 O at 2.09–2.19 Å
   O (0.401, 0.500, 0.161): 2 Ho at 2.16–2.19 Å, 5 Rb at 2.63–3.46 Å
   O (0.189, 0.640, 0.732): 1 Ho at 2.09 Å, 6 Rb at 2.78–3.19 Å
B) P2_1/c, 158.0 Å³ per formula unit, relative energy 10 meV/atom; a = 9.143 Å, b = 6.500 Å, c = 11.044 Å, β = 105.6 °
   Rb (0.651, 0.356, 0.557): 5 O at 2.73–3.17 Å
   Rb (0.012, 0.916, 0.159): 5 O at 2.78–3.28 Å
   Rb (0.401, 0.090, 0.277): 5 O at 2.76–3.71 Å
   Ho (0.819, 0.975, 0.444): 4 O at 2.09–2.20 Å
   O (0.321, 0.235, 0.496): 1 Ho at 2.10 Å, 6 Rb at 2.75–3.71 Å
   O (0.025, 0.843, 0.410): 2 Ho at 2.19 Å, 4 Rb at 2.78–3.26 Å
   O (0.297, 0.687, 0.189): 1 Ho at 2.09 Å, 5 Rb at 2.73–3.09 Å
C) P2_1/c, 163.7 Å³ per formula unit, relative energy 0 meV/atom; a = 7.664 Å, b = 7.287 Å, c = 11.738 Å, β = 92.8 °
   Rb (0.143, 0.840, 0.078): 4 O at 2.75–2.95 Å
   Rb (0.571, 0.126, 0.163): 6 O at 2.77–3.56 Å
   Rb (0.119, 0.304, 0.189): 5 O at 2.69–3.27 Å
   Ho (0.660, 0.594, 0.071): 4 O at 2.08–2.20 Å
   O (0.759, 0.860, 0.054): 1 Ho at 2.10 Å, 6 Rb at 2.77–3.50 Å
   O (0.380, 0.547, 0.092): 2 Ho at 2.18 Å, 4 Rb at 2.80–3.48 Å
   O (0.797, 0.449, 0.200): 1 Ho at 2.08 Å, 5 Rb at 2.69–3.56 Å

* * *

## Polymorphs of Rb3In (±0.6 kcal/mol)

1) Pm-3m, 217.9 Å³ per formula unit, energy above the lowest 1.3 kcal/mol; a = 6.018 Å
   Rb (0.500, 0.000, 0.000): 4 In at 4.26 Å, 8 Rb at 4.26 Å
   In (0.500, 0.500, 0.500): 12 Rb at 4.26 Å

2) I4/mmm, 212.9 Å³ per formula unit, energy above the lowest 0.0 kcal/mol; a = 6.233 Å, c = 10.959 Å
   Rb (0.000, 0.500, 0.250): 10 Rb at 4.15–5.48 Å, 4 In at 4.15 Å
   Rb (0.000, 0.000, 0.500): 8 Rb at 4.15 Å, 4 In at 4.41 Å
   In (0.000, 0.000, 0.000): 12 Rb at 4.15–4.41 Å

3) Fm-3m, 212.4 Å³ per formula unit, energy above the lowest 0.2 kcal/mol; a = 9.472 Å
   Rb (0.750, 0.250, 0.750): 4 In at 4.10 Å, 10 Rb at 4.10–4.74 Å
   Rb (0.500, 0.000, 0.000): 8 Rb at 4.10 Å
   In (0.000, 0.500, 0.500): 8 Rb at 4.10 Å

* * *

## Polymorphs of Rb3K (±7 meV/atom)

1) P6_3/mmc, 329.5 Å³ per formula unit, relative energy 2 meV/atom; a = 9.761 Å, c = 7.984 Å
   K (0.333, 0.667, 0.750): 12 Rb at 4.87 Å
   Rb (0.169, 0.338, 0.250): 8 Rb at 4.82–4.94 Å, 4 K at 4.87 Å
2) I4/mmm, 333.7 Å³ per formula unit, relative energy 0 meV/atom; a = 6.945 Å, c = 13.837 Å
   K (0.500, 0.500, 0.500): 12 Rb at 4.90 Å
   Rb (0.000, 0.500, 0.250): 8 Rb at 4.90 Å, 4 K at 4.90 Å
   Rb (0.500, 0.500, 0.000): 8 Rb at 4.90 Å, 4 K at 4.91 Å
3) Pm-3m, 325.3 Å³ per formula unit, relative energy 1 meV/atom; a = 6.877 Å
   K (0.500, 0.500, 0.500): 12 Rb at 4.86 Å
   Rb (0.500, 0.000, 0.000): 4 K at 4.86 Å, 8 Rb at 4.86 Å
4) I4/mmm, 321.0 Å³ per formula unit, relative energy 4 meV/atom; a = 7.655 Å, c = 10.957 Å
   K (0.500, 0.500, 0.500): 8 Rb at 4.71 Å
   Rb (0.000, 0.500, 0.250): 10 Rb at 4.71–5.48 Å, 4 K at 4.71 Å
   Rb (0.500, 0.500, 0.000): 8 Rb at 4.71 Å

* * *

## Polymorphs of Rb3LiErV2O8

1) Cm, 257.6 Å³ per formula unit, relative energy 21 meV/atom
   Rb: 7 to 12 O at 2.66–3.75 Å
   Li: 4 O at 1.91–2.08 Å
   Er: 6 O at 2.14–2.33 Å
   V: 4 O at 1.66–1.86 Å
   O: 1 V at 1.66–1.86 Å, 3 to 5 Rb at 2.66–3.75 Å, 0 to 1 Li at 1.91–2.08 Å, 0 to 1 Er at 2.14–2.33 Å

2) P1, 237.4 Å³ per formula unit, relative energy 0 meV/atom
   Rb: 9 to 10 O at 2.76–3.72 Å
   Li: 4 O at 1.99–2.20 Å
   Er: 6 O at 2.15–2.35 Å
   V: 4 O at 1.69–1.85 Å
   O: 1 V at 1.69–1.85 Å, 0 to 1 Li at 1.99–2.20 Å, 3 to 4 Rb at 2.76–3.72 Å, 0 to 1 Er at 2.15–2.35 Å